Crystal structures of NBrO (computed, ±7 meV/atom)

1) Pnma, 64.1 Å³ per formula unit, relative energy 0 meV/atom; a = 7.516 Å, b = 5.510 Å, c = 6.191 Å
   Br (0.172, 0.250, 0.120): no near neighbours
   N (0.502, 0.250, 0.696): 1 O at 1.11 Å
   O (0.584, 0.250, 0.845): 1 N at 1.11 Å

2) P2_1/c, 66.5 Å³ per formula unit, relative energy 12 meV/atom; a = 5.848 Å, b = 6.680 Å, c = 8.195 Å, β = 123.8 °
   Br (0.697, 0.661, 0.400): 1 N at 2.27 Å
   N (0.726, 0.209, 0.155): 1 O at 1.11 Å, 1 Br at 2.27 Å
   O (0.744, 0.349, 0.089): 1 N at 1.11 Å

* * *

Crystal structures of NCl (±0.3 kcal/mol)

A) P1, 49.0 Å³ per formula unit, relative energy 0.0 kcal/mol; a = 3.788 Å, b = 3.818 Å, c = 3.843 Å, α = 102.8 °, β = 105.2 °, γ = 105.8 °
   N (0.076, 0.079, 0.080): 1 Cl at 1.60 Å
   Cl (0.424, 0.421, 0.420): 1 N at 1.60 Å
B) Cm, 50.0 Å³ per formula unit, relative energy 0.0 kcal/mol; a = 4.736 Å, b = 6.057 Å, c = 3.854 Å, β = 115.2 °
   N (0.921, 0.000, 0.923): 1 Cl at 1.60 Å
   Cl (0.579, 0.000, 0.577): 1 N at 1.60 Å

* * *

Crystal structures of NClO4 (±0.9 kcal/mol)

a) P2_12_12_1, 80.1 Å³ per formula unit, relative energy 0.1 kcal/mol; a = 6.064 Å, b = 6.134 Å, c = 8.610 Å
   N (0.831, 0.958, 0.975): 1 O at 1.07 Å
   Cl (0.716, 0.438, 0.780): 3 O at 1.48–1.51 Å
   O (0.881, 0.260, 0.771): 1 Cl at 1.48 Å
   O (0.223, 0.472, 0.940): 1 N at 1.07 Å
   O (0.505, 0.353, 0.719): 1 Cl at 1.48 Å
   O (0.681, 0.474, 0.952): 1 Cl at 1.51 Å

b) Imm2, 118.0 Å³ per formula unit, relative energy 145.7 kcal/mol; a = 5.417 Å, b = 5.496 Å, c = 7.928 Å
   N (0.500, 0.000, 0.004): no near neighbours
   Cl (0.500, 0.000, 0.487): 4 O at 1.40–1.48 Å
   O (0.199, 0.500, 0.114): 1 Cl at 1.48 Å
   O (0.500, 0.215, 0.391): 1 Cl at 1.40 Å

c) Pna2_1, 79.5 Å³ per formula unit, relative energy 0.0 kcal/mol; a = 8.439 Å, b = 6.085 Å, c = 6.193 Å
   N (0.576, 0.228, 0.725): 1 O at 1.07 Å
   Cl (0.221, 0.750, 0.691): 3 O at 1.49 Å
   O (0.279, 0.586, 0.532): 1 Cl at 1.49 Å
   O (0.063, 0.670, 0.764): 1 Cl at 1.49 Å
   O (0.048, 0.763, 0.223): 1 N at 1.07 Å
   O (0.692, 0.545, 0.565): 1 Cl at 1.49 Å